# Reactions of MnCl2 with chlorides of the alkali metals (computed, ±5 kJ/mol)

element	reaction	energy per formula unit of product (kJ/mol)
Li	2 LiCl + MnCl2 -> Li2MnCl4	-2
Na	2 NaCl + MnCl2 -> Na2MnCl4	-1
Rb	2 RbCl + MnCl2 -> Rb2MnCl4	-34
Cs	2 CsCl + MnCl2 -> Cs2MnCl4	-51

* * *

# Reactions of MnCl2 with chlorides of the alkali metals (±4 kJ/mol)

| element | reaction | energy per formula unit of product (kJ/mol) |
| --- | --- | --- |
| Na | NaCl + MnCl2 = NaMnCl3 | 0 |
| K | KCl + MnCl2 = KMnCl3 | -19 |
| Rb | RbCl + MnCl2 = RbMnCl3 | -25 |
| Cs | CsCl + MnCl2 = CsMnCl3 | -43 |

* * *

# Reactions of MnF4 with fluorides of the alkali metals (±1.5 kcal/mol)

| element | reaction | reaction energy per formula unit formed (kcal/mol) |
| --- | --- | --- |
| Li | 2 LiF + MnF4 → Li2MnF6 | -24 |
| K | 2 KF + MnF4 → K2MnF6 | -55 |
| Rb | 2 RbF + MnF4 → Rb2MnF6 | -62 |
| Cs | 2 CsF + MnF4 → Cs2MnF6 | -66 |

* * *

# Reactions of MnF4 with fluorides of the alkali metals (±1.8 kcal/mol)

element: Li, Rb, Cs
reaction: 3 LiF + MnF4 ⟶ Li3MnF7, 3 RbF + MnF4 ⟶ Rb3MnF7, 3 CsF + MnF4 ⟶ Cs3MnF7
reaction energy per formula unit formed (kcal/mol): -8, -62, -68
change in volume (%): 19.4, -2.1, -2.0